Crystal structures (calculated, ±0.7 kcal/mol per atom)

### CaTi2O6
Space group C2/m (No. 12), 18 atoms in the conventional cell
Cell: a = 5.253 Å, b = 8.787 Å, c = 5.017 Å, β = 91.90 °
Ca ×2 at 0.0000 0.0000 0.0000; neighbours 6 O at 2.32–2.43 Å
Ti ×4 at 0.5000 0.1922 0.5000; neighbours 6 O at 1.87–2.13 Å, 2 Ti at 2.82 Å
O ×4 at 0.3639 0.0000 0.7130; neighbours 2 Ti at 2.13 Å, 1 Ca at 2.43 Å
O ×8 at 0.8119 0.1718 0.7022; neighbours 2 Ti at 1.87–1.91 Å, 1 Ca at 2.32 Å
Volume 115.7 Å³ per formula unit, formation energy -559 kcal/mol

### ScHfPS2O12
Space group Cc (No. 9), 204 atoms in the conventional cell
Cell: a = 15.241 Å, b = 8.799 Å, c = 22.528 Å, β = 90.01 °
Hf ×4 at 0.5003 0.5006 0.3571; neighbours 6 O at 2.00–2.11 Å
Hf ×4 at 0.6664 0.9987 0.0239; neighbours 6 O at 2.00–2.10 Å
Hf ×4 at 0.8301 0.5110 0.6904; neighbours 6 O at 1.96–2.15 Å
Sc ×4 at 0.5002 0.4995 0.6428; neighbours 6 O at 2.00–2.11 Å
Sc ×4 at 0.6698 0.0089 0.3094; neighbours 6 O at 1.96–2.16 Å
Sc ×4 at 0.8267 0.5029 0.9760; neighbours 6 O at 1.97–2.16 Å
P ×4 at 0.8588 0.8611 0.7486; neighbours 4 O at 1.51–1.55 Å
P ×4 at 0.6658 0.2850 0.4160; neighbours 4 O at 1.51–1.54 Å
P ×4 at 0.6886 0.3574 0.0824; neighbours 4 O at 1.50–1.55 Å
S ×4 at 0.9984 0.2871 0.7495; neighbours 4 O at 1.45–1.48 Å
S ×4 at 0.6430 0.3558 0.7505; neighbours 4 O at 1.44–1.48 Å
S ×4 at 0.5238 0.8582 0.4165; neighbours 4 O at 1.45–1.48 Å
S ×4 at 0.8095 0.8563 0.4163; neighbours 4 O at 1.45–1.48 Å
S ×4 at 0.8340 0.7849 0.0829; neighbours 4 O at 1.45–1.48 Å
S ×4 at 0.9762 0.3598 0.0829; neighbours 4 O at 1.45–1.48 Å
O ×4 at 0.5155 0.6906 0.6985; neighbours 1 S at 1.45 Å, 1 Sc at 2.11 Å
O ×4 at 0.9016 0.9245 0.6937; neighbours 1 P at 1.51 Å, 1 Sc at 2.00 Å
O ×4 at 0.5910 0.3860 0.6980; neighbours 1 S at 1.45 Å, 1 Sc at 2.11 Å
O ×4 at 0.9858 0.8062 0.3033; neighbours 1 S at 1.48 Å, 1 Hf at 2.11 Å
O ×4 at 0.6052 0.5678 0.3030; neighbours 1 S at 1.48 Å, 1 Hf at 2.10 Å
O ×4 at 0.9182 0.1112 0.3028; neighbours 1 P at 1.54 Å, 1 Hf at 2.00 Å
O ×4 at 0.6775 0.1860 0.3618; neighbours 1 P at 1.51 Å, 1 Sc at 1.96 Å
O ×4 at 0.5649 0.9224 0.3644; neighbours 1 S at 1.45 Å, 1 Sc at 2.16 Å
O ×4 at 0.7538 0.8779 0.3649; neighbours 1 S at 1.45 Å, 1 Sc at 2.13 Å
O ×4 at 0.6525 0.8167 0.9710; neighbours 1 P at 1.54 Å, 1 Hf at 2.01 Å
O ×4 at 0.7691 0.0767 0.9697; neighbours 1 S at 1.47 Å, 1 Hf at 2.10 Å
O ×4 at 0.5789 0.1180 0.9697; neighbours 1 S at 1.48 Å, 1 Hf at 2.09 Å
O ×4 at 0.8467 0.6949 0.0296; neighbours 1 S at 1.45 Å, 1 Sc at 2.10 Å
O ×4 at 0.7337 0.4263 0.0291; neighbours 1 P at 1.51 Å, 1 Sc at 1.97 Å
O ×4 at 0.9242 0.3924 0.0308; neighbours 1 S at 1.45 Å, 1 Sc at 2.16 Å
O ×4 at 0.8197 0.3123 0.6349; neighbours 1 S at 1.47 Å, 1 Hf at 2.15 Å
O ×4 at 0.9365 0.5717 0.6365; neighbours 1 S at 1.48 Å, 1 Hf at 2.10 Å
O ×4 at 0.7466 0.6152 0.6379; neighbours 1 P at 1.55 Å, 1 Hf at 1.96 Å
O ×4 at 0.9098 0.1181 0.5913; neighbours 1 S at 1.45 Å, 1 Sc at 2.08 Å
O ×4 at 0.9870 0.8026 0.5904; neighbours 1 S at 1.45 Å, 1 Sc at 2.11 Å
O ×4 at 0.5993 0.5745 0.5925; neighbours 1 P at 1.50 Å, 1 Sc at 2.00 Å
O ×4 at 0.5830 0.3827 0.4082; neighbours 1 P at 1.54 Å, 1 Hf at 2.00 Å
O ×4 at 0.5166 0.6911 0.4095; neighbours 1 S at 1.48 Å, 1 Hf at 2.07 Å
O ×4 at 0.8941 0.9357 0.4083; neighbours 1 S at 1.48 Å, 1 Hf at 2.07 Å
O ×4 at 0.5708 0.1079 0.2577; neighbours 1 S at 1.45 Å, 1 Sc at 2.10 Å
O ×4 at 0.6494 0.8059 0.2605; neighbours 1 S at 1.44 Å, 1 Sc at 2.12 Å
O ×4 at 0.7694 0.0694 0.2584; neighbours 1 P at 1.51 Å, 1 Sc at 1.98 Å
O ×4 at 0.7549 0.8809 0.0764; neighbours 1 S at 1.48 Å, 1 Hf at 2.07 Å
O ×4 at 0.6815 0.1847 0.0738; neighbours 1 P at 1.54 Å, 1 Hf at 2.00 Å
O ×4 at 0.5637 0.9312 0.0773; neighbours 1 S at 1.48 Å, 1 Hf at 2.06 Å
O ×4 at 0.7450 0.6141 0.9242; neighbours 1 P at 1.51 Å, 1 Sc at 1.97 Å
O ×4 at 0.8266 0.3040 0.9249; neighbours 1 S at 1.45 Å, 1 Sc at 2.09 Å
O ×4 at 0.9375 0.5777 0.9257; neighbours 1 S at 1.45 Å, 1 Sc at 2.14 Å
O ×4 at 0.9168 0.3735 0.7405; neighbours 1 S at 1.47 Å, 1 Hf at 2.12 Å
O ×4 at 0.8498 0.6867 0.7423; neighbours 1 P at 1.55 Å, 1 Hf at 1.96 Å
O ×4 at 0.7319 0.4201 0.7431; neighbours 1 S at 1.48 Å, 1 Hf at 2.07 Å
Volume 251.8 Å³ per formula unit, formation energy -1011 kcal/mol

### K2NaCa2TiSi7O20
Space group P-1 (No. 2), 66 atoms in the conventional cell
Cell: a = 7.060 Å, b = 10.310 Å, c = 12.054 Å, α = 93.35 °, β = 90.64 °, γ = 99.13 °
K ×2 at 0.7896 0.1651 0.8915; neighbours 12 O at 2.74–3.49 Å
K ×2 at 0.2793 0.0592 0.6535; neighbours 10 O at 2.75–3.38 Å
Na ×2 at 0.3882 0.5193 0.8893; neighbours 7 O at 2.22–2.70 Å
Ca ×2 at 0.9121 0.6204 0.5941; neighbours 6 O at 2.34–2.38 Å
Ca ×2 at 0.4081 0.6234 0.5826; neighbours 6 O at 2.24–2.39 Å
Ti ×2 at 0.8991 0.5143 0.8998; neighbours 6 O at 1.83–2.14 Å, 1 Ti at 2.85 Å
Si ×2 at 0.4335 0.8171 0.8188; neighbours 4 O at 1.56–1.66 Å
Si ×2 at 0.0072 0.8228 0.8203; neighbours 4 O at 1.59–1.64 Å
Si ×2 at 0.8718 0.6324 0.3087; neighbours 4 O at 1.60–1.65 Å
Si ×2 at 0.4245 0.6268 0.2990; neighbours 4 O at 1.60–1.65 Å
Si ×2 at 0.1963 0.8163 0.4170; neighbours 4 O at 1.58–1.64 Å
Si ×2 at 0.7218 0.7817 0.9925; neighbours 4 O at 1.58–1.67 Å
Si ×2 at 0.2657 0.1011 0.3485; neighbours 4 O at 1.58–1.65 Å
O ×2 at 0.7408 0.8335 0.1268; neighbours 1 Si at 1.67 Å, 2 K at 2.82–3.32 Å
O ×2 at 0.9941 0.7783 0.3463; neighbours 2 Si at 1.63 Å, 2 K at 2.75–3.30 Å
O ×2 at 0.3626 0.7709 0.3361; neighbours 2 Si at 1.64 Å, 2 K at 2.84–3.08 Å
O ×2 at 0.2430 0.9765 0.4268; neighbours 2 Si at 1.63 Å, 1 K at 2.81 Å
O ×2 at 0.9525 0.5813 0.1936; neighbours 1 Si at 1.60 Å, 1 Ti at 1.89 Å, 1 Na at 2.62 Å, 1 K at 3.17 Å
O ×2 at 0.5917 0.3267 0.2337; neighbours 1 Si at 1.56 Å, 1 Na at 2.22 Å, 1 Ca at 2.24 Å
O ×2 at 0.7138 0.6274 0.9794; neighbours 1 Si at 1.58 Å, 1 Ti at 2.09 Å, 2 Na at 2.30–2.59 Å
O ×2 at 0.9105 0.8638 0.9373; neighbours 2 Si at 1.63 Å, 2 K at 3.00–3.42 Å
O ×2 at 0.5330 0.8339 0.9443; neighbours 2 Si at 1.63–1.65 Å, 1 K at 3.03 Å
O ×2 at 0.7650 0.1222 0.1643; neighbours 2 Si at 1.62 Å, 2 K at 2.95–3.35 Å
O ×2 at 0.4328 0.0779 0.2583; neighbours 2 Si at 1.65 Å, 2 K at 2.88–3.19 Å
O ×2 at 0.0652 0.0881 0.2752; neighbours 2 Si at 1.64 Å, 2 K at 2.83–3.49 Å
O ×2 at 0.6560 0.6610 0.2844; neighbours 2 Si at 1.62 Å, 1 Na at 2.70 Å, 1 K at 2.90 Å
O ×2 at 0.9460 0.6700 0.7887; neighbours 1 Si at 1.59 Å, 1 Ti at 2.14 Å, 1 Ca at 2.37 Å
O ×2 at 0.6653 0.4248 0.8207; neighbours 1 Si at 1.60 Å, 1 Ti at 1.97 Å, 1 Na at 2.45 Å, 1 K at 3.11 Å
O ×2 at 0.1240 0.4654 0.5936; neighbours 1 Si at 1.60 Å, 3 Ca at 2.36–2.39 Å
O ×2 at 0.6243 0.4704 0.6029; neighbours 1 Si at 1.60 Å, 3 Ca at 2.36–2.38 Å
O ×2 at 0.6935 0.7667 0.5766; neighbours 1 Si at 1.58 Å, 2 Ca at 2.31–2.34 Å, 1 K at 3.38 Å
O ×2 at 0.1895 0.7586 0.5356; neighbours 1 Si at 1.58 Å, 2 Ca at 2.32–2.37 Å, 1 K at 3.30 Å
O ×2 at 0.8797 0.4011 0.0117; neighbours 2 Ti at 1.83–1.94 Å, 1 Na at 2.47 Å, 1 K at 2.74 Å
Volume 432.3 Å³ per formula unit, formation energy -2340 kcal/mol

### Na7MgGa3Si3S3O24
Space group P1 (No. 1), 123 atoms in the conventional cell
Cell: a = 8.718 Å, b = 8.879 Å, c = 21.679 Å, α = 89.71 °, β = 88.17 °, γ = 60.84 °
Na: neighbours 5 to 8 O at 2.23–3.04 Å
Mg: neighbours 5 to 6 O at 1.95–2.27 Å
Ga: neighbours 4 to 6 O at 1.80–2.23 Å
Si: neighbours 4 O at 1.58–1.68 Å
S: neighbours 4 O at 1.45–1.51 Å
O: neighbours 0 to 1 S at 1.45–1.51 Å, 0 to 1 Mg at 1.95–2.27 Å, 0 to 4 Na at 2.23–3.04 Å, 0 to 1 Si at 1.58–1.68 Å, 0 to 1 Ga at 1.80–2.23 Å
Volume 488.2 Å³ per formula unit, formation energy -2188 kcal/mol